Lowest-energy products of mixtures of solids, 0 K (computed)

2 CeO2 + Sr ⟶ Ce2O3 + SrO   -2.03 ± 0.14 eV
NaBr + Hg2Br2: no products of lower energy found
Sm2S3 + PbS: no products of lower energy found
3 In2O3 + 11 Rb ⟶ Rb2In3 + 3 Rb3InO3   -5.61 ± 0.5 eV
Ce2Se3 + Sn: no products of lower energy found
TmN + Mn3N2: no products of lower energy found

2 Sb2O3 + 2 MnO2 → MnSb2O4 + MnSb2O6   -52 ± 6 kcal/mol
BiI3 + PrI3: no products of lower energy found
SiTe2 + 2 Cd → Si + 2 CdTe   -51 ± 4 kcal/mol
PbCl4 + PCl3 → PCl5 + PbCl2   -31 ± 1.5 kcal/mol
6 PdF2 + 9 TlF → 7 TlF3 + 2 Pd3Tl   -71 ± 6 kcal/mol
NbCl5 + HCl: no products of lower energy found

Dy2O3 + Co: no products of lower energy found
SnS2 + 2 Ba ⟶ Sn + 2 BaS   -8.27 ± 0.17 eV
VF5 + AsF5: no products of lower energy found